## Crystal structure (computed, from a machine-learned potential, ±5 kJ/mol per atom)

### Mg6NbFe
Space group Amm2 (No. 38), 16 atoms in the conventional cell
Cell: a = 4.856 Å, b = 5.893 Å, c = 10.923 Å
Mg ×4 at 0.0000 0.2507 0.4244; neighbours 8 Mg at 2.94–3.09 Å, 2 Fe at 3.03–3.18 Å, 2 Nb at 3.09–3.12 Å
Mg ×4 at 0.5000 0.7481 0.0853; neighbours 8 Mg at 2.90–3.31 Å, 2 Fe at 2.98 Å, 2 Nb at 3.00 Å
Mg ×2 at 0.5000 0.0000 0.3131; neighbours 10 Mg at 2.90–3.31 Å, 2 Fe at 2.91 Å
Mg ×2 at 0.5000 0.5000 0.3253; neighbours 2 Nb at 2.93 Å, 10 Mg at 2.95–3.20 Å
Nb ×2 at 0.0000 0.5000 0.1760; neighbours 10 Mg at 2.93–3.12 Å, 2 Fe at 2.95 Å
Fe ×2 at 0.0000 0.0000 0.1666; neighbours 10 Mg at 2.91–3.18 Å, 2 Nb at 2.95 Å
Volume 156.3 Å³ per formula unit, formation energy 213 kJ/mol